Reaction energies between solids at 0 K (calculated, from a machine-learned potential)

2 NaI + CdCl2 = 2 NaCl + CdI2   -57 ± 5 kJ/mol
Ga2S3 + 2 LaF3 = 2 GaF3 + La2S3   396 ± 30 kJ/mol
3 Cs2O + Nd2Te3 = 3 Cs2Te + Nd2O3   -1021 ± 40 kJ/mol
3 MgSe + 2 GaBr3 = 3 MgBr2 + Ga2Se3   -266 ± 40 kJ/mol
3 K2Se + 2 GdN = 2 K3N + Gd2Se3   1114 ± 40 kJ/mol
3 BaF2 + Y2Te3 = 3 BaTe + 2 YF3   -232 ± 40 kJ/mol
Na2Te + ZnF2 = 2 NaF + ZnTe   -176 ± 17 kJ/mol
2 LiCl + Na2Se = Li2Se + 2 NaCl   -59 ± 20 kJ/mol
3 LiBr + NdI3 = 3 LiI + NdBr3   -30 ± 7 kJ/mol
2 ScBr3 + Nd2Se3 = Sc2Se3 + 2 NdBr3   -148 ± 40 kJ/mol

Lowest-energy products of mixtures of solids, 0 K

NaI + Ho: no products of lower energy found
XeF6 + 2 Eu ⟶ Xe + 2 EuF3   -29.87 ± 0.18 eV
LiI + Pd: no products of lower energy found

Reaction energies between solids at 0 K

3 NaI + LaBr3 -> 3 NaBr + LaI3
Formation energies (eV): NaI -3.005; LaBr3 -9.172; NaBr -3.680; LaI3 -6.978.
ΔE = 3×(-3.680) + 1×(-6.978) − 3×(-3.005) − 1×(-9.172) ≈ 0.17 ± 0.07 eV

3 BeS + 2 ScCl3 -> 3 BeCl2 + Sc2S3
Formation energies (eV): BeS -2.671; ScCl3 -9.856; BeCl2 -5.191; Sc2S3 -11.074.
ΔE = 3×(-5.191) + 1×(-11.074) − 3×(-2.671) − 2×(-9.856) ≈ 1.08 ± 0.3 eV

4 Ag3N + 3 HfTe2 -> 6 Ag2Te + Hf3N4
Formation energies (eV): Ag3N 3.303; HfTe2 -2.971; Ag2Te -0.341; Hf3N4 -12.344.
ΔE = 6×(-0.341) + 1×(-12.344) − 4×(3.303) − 3×(-2.971) ≈ -18.69 ± 0.9 eV